Relaxed crystal structure (calculated, from a machine-learned potential, ±1.2 kcal/mol per atom)

### Nd8Rh17Sb14
Space group I4cm (No. 108), 156 atoms in the conventional cell
Cell: a = 12.243 Å, c = 20.894 Å
Nd ×8 at 0.7311 0.7689 0.3216; neighbours 10 Rh at 3.00–3.96 Å, 7 Sb at 3.21–4.03 Å, 4 Nd at 4.00–4.66 Å
Nd ×4 at 0.5000 0.5000 0.3268; neighbours 9 Sb at 3.31–4.24 Å, 9 Rh at 3.44–3.58 Å, 4 Nd at 4.34 Å
Nd ×4 at 0.0000 0.5000 0.3278; neighbours 10 Rh at 3.20–3.61 Å, 6 Sb at 3.31–3.38 Å, 4 Nd at 4.00–4.66 Å
Nd ×16 at 0.5082 0.2535 0.0753; neighbours 8 Sb at 3.17–4.02 Å, 9 Rh at 3.22–4.01 Å, 4 Nd at 4.25–4.53 Å
Sb ×16 at 0.7502 0.5140 0.2676; neighbours 5 Rh at 2.55–2.66 Å, 5 Nd at 3.21–4.02 Å
Sb ×16 at 0.6606 0.3937 0.4428; neighbours 5 Rh at 2.58–2.68 Å, 4 Nd at 3.20–3.86 Å, 2 Sb at 3.33 Å
Sb ×4 at 0.5000 0.5000 0.1240; neighbours 5 Rh at 2.63 Å, 5 Nd at 3.19–4.24 Å
Sb ×8 at 0.0852 0.4148 0.4735; neighbours 5 Rh at 2.55–2.61 Å, 1 Sb at 2.95 Å, 3 Nd at 3.17–3.38 Å
Sb ×4 at 0.0000 0.5000 0.1218; neighbours 4 Rh at 2.64–2.66 Å, 4 Nd at 3.25 Å
Sb ×8 at 0.7413 0.7587 0.1288; neighbours 5 Rh at 2.54–2.63 Å, 5 Nd at 3.26–4.03 Å
Rh ×16 at 0.5537 0.2348 0.3871; neighbours 4 Sb at 2.55–2.62 Å, 3 Rh at 2.92–3.29 Å, 5 Nd at 3.00–4.01 Å
Rh ×8 at 0.6186 0.8814 0.2026; neighbours 4 Sb at 2.63–2.66 Å, 4 Rh at 3.03–3.08 Å, 4 Nd at 3.16–3.49 Å
Rh ×8 at 0.6222 0.8778 0.4547; neighbours 4 Sb at 2.61–2.68 Å, 3 Rh at 2.85–2.92 Å, 4 Nd at 3.30–3.39 Å
Rh ×8 at 0.7265 0.7735 0.0077; neighbours 4 Sb at 2.54–2.58 Å, 3 Rh at 2.85–3.29 Å, 5 Nd at 3.22–3.96 Å
Rh ×16 at 0.6303 0.3827 0.1983; neighbours 4 Sb at 2.60–2.65 Å, 4 Rh at 3.03–3.13 Å, 4 Nd at 3.31–3.44 Å
Rh ×8 at 0.1276 0.3724 0.1909; neighbours 4 Sb at 2.60–2.64 Å, 4 Rh at 3.03–3.13 Å, 4 Nd at 3.22–3.67 Å
Rh ×4 at 0.5000 0.5000 0.4979; neighbours 5 Sb at 2.62 Å, 5 Nd at 3.43–3.58 Å
Volume 782.9 Å³ per formula unit, formation energy −821 kcal/mol